Mixtures of solids and their lowest-energy products at 0 K (computed, from a machine-learned potential)

CaO + Pb: no products of lower energy found
NiI2 + TaI5: no products of lower energy found
Ce2O3 + P2O5 -> 2 CePO4   -144 ± 5 kcal/mol
BN + 2 Ta -> TaB + TaN   -37 ± 8 kcal/mol
FeF2 + 2 Na -> Fe + 2 NaF   -105 ± 2 kcal/mol
Ta2O5 + Au: no products of lower energy found
PBr3 + 3 K -> P + 3 KBr   -240 ± 3 kcal/mol
GaF3 + Xe: no products of lower energy found
HfF4 + CoF2: no products of lower energy found
12 ScBr3 + 12 Sm -> 7 Sc + 5 ScBr2 + 2 Sm6Br13   -552 ± 18 kcal/mol

* * *

Li2S + Al: no products of lower energy found

PF5 + Au: no products of lower energy found

NH3 + In: no products of lower energy found

Gd2Te3 + NiTe: no products of lower energy found

Na2S + Pr = 2 Na + PrS
Formation energies (kJ/mol): Na2S -372; Pr 0; Na 0; PrS -456.
ΔE = 2×(0) + 1×(-456) − 1×(-372) − 1×(0) = -84 ± 13 kJ/mol

4 IrCl3 + 3 Th = 4 Ir + 3 ThCl4
Formation energies (kJ/mol): IrCl3 -256.9; Th 0.0; Ir 0.0; ThCl4 -1201.4.
ΔE = 4×(0.0) + 3×(-1201.4) − 4×(-256.9) − 3×(0.0) ≈ -2577 ± 40 kJ/mol

* * *

FeBr3 + NbBr5: no products of lower energy found
ReO2 + Nb2O5: no products of lower energy found

* * *

GeS2 + Al2S3: no products of lower energy found
Yb2Se3 + PtSe2: no products of lower energy found
PbBr2 + Zn → Pb + ZnBr2   -0.58 ± 0.08 eV
WO2 + 2 HgO → Hg2WO4   -2.16 ± 0.12 eV

* * *

2 TiI4 + Sn = SnI2 + 2 TiI3   -23 ± 5 kcal/mol
K2Se + Tm2Se3: no products of lower energy found

* * *

PmBr3 + PbBr2: no products of lower energy found
FeSe + Ba ⟶ Fe + BaSe   -97 ± 3 kcal/mol
BaO + Tl: no products of lower energy found